# Crystal structures (calculated, ±5 kJ/mol per atom)

### K22In11Nb13P24O120
Space group P1 (No. 1), 190 atoms in the conventional cell
Cell: a = 9.257 Å, b = 9.270 Å, c = 32.874 Å, α = 90.18 °, β = 90.17 °, γ = 90.21 °
K: neighbours 8 to 9 O at 2.61–3.55 Å
Nb: neighbours 6 O at 1.77–2.21 Å
In: neighbours 6 O at 2.08–2.20 Å
P: neighbours 4 O at 1.51–1.57 Å
O: neighbours 0 to 2 Nb at 1.77–2.21 Å, 0 to 1 In at 2.08–2.20 Å, 0 to 3 K at 2.61–3.55 Å, 0 to 1 P at 1.51–1.57 Å
Volume 2820.7 Å³ per formula unit, formation energy -47906 kJ/mol

### Ti6Rh7Al16
Space group Fm-3m (No. 225), 116 atoms in the conventional cell
Cell: a = 12.029 Å
Ti ×24 at 0.0000 0.0000 0.1799; neighbours 8 Al at 2.71–3.16 Å, 4 Ti at 3.06 Å, 4 Rh at 3.12 Å
Al ×32 at 0.6200 0.1200 0.8800; neighbours 4 Rh at 2.50–2.64 Å, 6 Al at 2.74–2.89 Å, 3 Ti at 3.16 Å
Al ×32 at 0.8416 0.8416 0.1584; neighbours 3 Rh at 2.46 Å, 3 Ti at 2.71 Å, 3 Al at 2.74 Å
Rh ×4 at 0.0000 0.5000 0.0000; neighbours 8 Al at 2.50 Å
Rh ×24 at 0.2500 0.7500 0.0000; neighbours 8 Al at 2.46–2.64 Å, 4 Ti at 3.12 Å
Volume 435.1 Å³ per formula unit, formation energy -2125 kJ/mol
Same arrangement of atoms: Ti6Pd7Al16, Ti6Ir7Al16, Ti6Ni7Ga16

### V3O8
Space group P1 (No. 1), 22 atoms in the conventional cell
Cell: a = 2.916 Å, b = 6.560 Å, c = 12.672 Å, α = 94.18 °, β = 90.10 °, γ = 98.55 °
V ×1 at 0.4858 0.6451 0.7335; neighbours 7 O at 1.80–2.52 Å
V ×1 at 0.0971 0.1094 0.7549; neighbours 7 O at 1.87–2.09 Å
V ×1 at 0.9858 0.9598 0.2198; neighbours 6 O at 1.73–2.17 Å
V ×1 at 0.1839 0.4008 0.2075; neighbours 5 O at 1.72–2.13 Å
V ×1 at 0.3728 0.7392 0.0381; neighbours 6 O at 1.88–2.15 Å
V ×1 at 0.7436 0.3594 0.9361; neighbours 6 O at 1.78–2.04 Å
O ×1 at 0.6234 0.1097 0.8674; neighbours 3 V at 1.78–2.09 Å
O ×1 at 0.8327 0.6528 0.9490; neighbours 3 V at 1.88–1.93 Å
O ×1 at 0.2482 0.4090 0.0448; neighbours 4 V at 1.99–2.15 Å
O ×1 at 0.9521 0.9337 0.0664; neighbours 3 V at 1.91–1.97 Å
O ×1 at 0.0212 0.8095 0.7829; neighbours 3 V at 1.84–2.00 Å
O ×1 at 0.2638 0.4037 0.8307; neighbours 4 V at 2.00–2.10 Å
O ×1 at 0.3920 0.7216 0.1890; neighbours 4 V at 1.93–2.17 Å
O ×1 at 0.5887 0.1905 0.2051; neighbours 4 V at 1.94–2.16 Å
O ×1 at 0.9401 0.4905 0.6591; neighbours 1 O at 1.37 Å, 2 V at 1.96–1.98 Å
O ×1 at 0.5369 0.9910 0.6565; neighbours 1 O at 1.38 Å, 3 V at 1.99–2.52 Å
O ×1 at 0.0004 0.9798 0.3566; neighbours 1 O at 1.24 Å, 1 V at 1.73 Å
O ×1 at 0.1723 0.4661 0.3410; neighbours 1 O at 1.25 Å, 1 V at 1.72 Å
O ×1 at 0.4690 0.7865 0.6170; neighbours 1 O at 1.38 Å, 1 V at 1.80 Å
O ×1 at 0.8981 0.2793 0.6571; neighbours 1 O at 1.37 Å, 1 V at 1.87 Å
O ×1 at 0.1794 0.5486 0.4328; neighbours 1 O at 1.25 Å
O ×1 at 0.0126 0.0139 0.4544; neighbours 1 O at 1.24 Å
Volume 119.5 Å³ per formula unit, formation energy -1660 kJ/mol

### Li5Ni2P3O12
Space group P2_1 (No. 4), 88 atoms in the conventional cell
Cell: a = 8.445 Å, b = 8.647 Å, c = 12.049 Å, β = 90.65 °
Li ×2 at 0.3222 0.5232 0.1045; neighbours 4 O at 1.92–2.08 Å
Li ×2 at 0.3221 0.0957 0.4391; neighbours 4 O at 1.91–2.01 Å
Li ×2 at 0.3940 0.7317 0.4985; neighbours 4 O at 1.93–2.10 Å
Li ×2 at 0.3441 0.6665 0.7242; neighbours 4 O at 1.94–2.11 Å
Li ×2 at 0.4494 0.7718 0.9355; neighbours 4 O at 1.87–2.02 Å
Li ×2 at 0.8244 0.9797 0.6034; neighbours 4 O at 1.89–2.22 Å
Li ×2 at 0.8230 0.4025 0.9375; neighbours 4 O at 1.95–1.98 Å
Li ×2 at 0.8701 0.7765 0.0099; neighbours 5 O at 1.99–2.45 Å
Li ×2 at 0.9039 0.6858 0.2473; neighbours 4 O at 1.79–2.31 Å
Li ×2 at 0.9394 0.7351 0.4480; neighbours 4 O at 1.80–2.08 Å
Ni ×2 at 0.5002 0.5290 0.3548; neighbours 6 O at 1.98–2.20 Å
Ni ×2 at 0.4938 0.4536 0.8611; neighbours 6 O at 2.00–2.13 Å
Ni ×2 at 0.9970 0.0416 0.3561; neighbours 6 O at 2.00–2.15 Å
Ni ×2 at 0.9960 0.9519 0.8623; neighbours 6 O at 2.01–2.23 Å
P ×2 at 0.2985 0.2455 0.2407; neighbours 4 O at 1.51–1.55 Å
P ×2 at 0.3551 0.3932 0.5983; neighbours 4 O at 1.51–1.55 Å
P ×2 at 0.3600 0.0992 0.9045; neighbours 4 O at 1.52–1.55 Å
P ×2 at 0.7936 0.2485 0.7381; neighbours 4 O at 1.50–1.56 Å
P ×2 at 0.8553 0.3963 0.3991; neighbours 4 O at 1.52–1.55 Å
P ×2 at 0.8567 0.1107 0.0977; neighbours 4 O at 1.52–1.55 Å
O ×2 at 0.3031 0.8637 0.1981; neighbours 1 P at 1.50 Å, 1 Li at 1.97 Å, 1 Ni at 2.02 Å
O ×2 at 0.3208 0.8620 0.6287; neighbours 1 P at 1.55 Å, 2 Li at 2.03–2.05 Å, 1 Ni at 2.10 Å
O ×2 at 0.2965 0.6717 0.3594; neighbours 1 P at 1.54 Å, 2 Li at 1.93–2.00 Å, 1 Ni at 2.12 Å
O ×2 at 0.3166 0.5851 0.9421; neighbours 1 P at 1.55 Å, 2 Li at 1.97–2.03 Å, 1 Ni at 2.13 Å
O ×2 at 0.3400 0.3651 0.3307; neighbours 1 P at 1.54 Å, 1 Li at 1.89 Å, 1 Ni at 1.98 Å
O ×2 at 0.3927 0.2235 0.5700; neighbours 1 P at 1.54 Å, 2 Li at 1.99–2.01 Å, 1 Ni at 2.11 Å
O ×2 at 0.3674 0.4231 0.7213; neighbours 1 P at 1.51 Å, 1 Ni at 2.00 Å, 1 Li at 2.11 Å
O ×2 at 0.3749 0.9764 0.9964; neighbours 1 P at 1.54 Å, 2 Li at 1.97–2.02 Å, 1 Ni at 2.04 Å
O ×2 at 0.4106 0.2596 0.9438; neighbours 1 P at 1.53 Å, 2 Li at 1.87–2.45 Å, 1 Ni at 2.08 Å
O ×2 at 0.4549 0.1782 0.1961; neighbours 1 P at 1.55 Å, 2 Li at 1.94–1.96 Å, 1 Ni at 2.11 Å
O ×2 at 0.4642 0.0448 0.8097; neighbours 1 P at 1.52 Å, 1 Ni at 2.01 Å, 1 Li at 2.08 Å
O ×2 at 0.4663 0.5045 0.5348; neighbours 1 P at 1.55 Å, 2 Li at 1.98–2.10 Å, 1 Ni at 2.20 Å
O ×2 at 0.7980 0.6235 0.7011; neighbours 1 P at 1.51 Å, 1 Li at 1.98 Å, 1 Ni at 2.00 Å
O ×2 at 0.8162 0.9248 0.4432; neighbours 1 P at 1.55 Å, 2 Li at 1.94–1.99 Å, 1 Ni at 2.12 Å
O ×2 at 0.8196 0.6118 0.1209; neighbours 1 P at 1.55 Å, 2 Li at 1.79–2.00 Å, 1 Ni at 2.09 Å
O ×2 at 0.7893 0.8231 0.8581; neighbours 1 P at 1.55 Å, 2 Li at 1.99–2.02 Å, 1 Ni at 2.07 Å
O ×2 at 0.8497 0.1274 0.8237; neighbours 1 P at 1.54 Å, 2 Li at 1.92–2.31 Å, 1 Ni at 2.01 Å
O ×2 at 0.9072 0.2710 0.0555; neighbours 1 P at 1.54 Å, 2 Li at 1.95–2.05 Å, 1 Ni at 2.02 Å
O ×2 at 0.8651 0.5155 0.4940; neighbours 1 P at 1.54 Å, 2 Li at 1.91–2.08 Å, 1 Ni at 2.15 Å
O ×2 at 0.8660 0.1114 0.2234; neighbours 1 P at 1.52 Å, 1 Li at 1.95 Å, 1 Ni at 2.03 Å
O ×2 at 0.9309 0.2436 0.4329; neighbours 1 P at 1.52 Å, 1 Li at 1.80 Å, 1 Ni at 2.06 Å
O ×2 at 0.9476 0.3182 0.6891; neighbours 1 P at 1.56 Å, 2 Li at 1.86–2.05 Å, 1 Ni at 2.06 Å
O ×2 at 0.9479 0.4713 0.3038; neighbours 1 P at 1.54 Å, 2 Li at 2.01–2.22 Å, 1 Ni at 2.07 Å
O ×2 at 0.9590 0.9848 0.0438; neighbours 1 P at 1.54 Å, 2 Li at 1.98 Å, 1 Ni at 2.23 Å
Volume 220.0 Å³ per formula unit, formation energy -5085 kJ/mol